Crystal structure (computed, from a machine-learned potential, ±0.7 kcal/mol per atom)

Sb2Se3O12
Space group P2_1/c (No. 14), 68 atoms in the conventional cell
Cell: a = 8.496 Å, b = 9.425 Å, c = 14.416 Å, β = 116.47 °
Sb ×4; neighbours 4 O at 2.05–2.32 Å
Sb ×4; neighbours 5 O at 2.05–2.40 Å
Se ×4; neighbours 4 O at 1.60–1.68 Å
Se ×4; neighbours 4 O at 1.61–1.67 Å
Se ×4; neighbours 4 O at 1.61–1.68 Å
O ×4; neighbours 1 Se at 1.61 Å
O ×4; neighbours 1 Se at 1.60 Å
O ×4; neighbours 1 Se at 1.68 Å, 1 Sb at 2.06 Å
O ×4; neighbours 1 Se at 1.67 Å, 1 Sb at 2.05 Å
O ×4; neighbours 1 Se at 1.65 Å, 1 Sb at 2.12 Å
O ×4; neighbours 1 Se at 1.63 Å, 1 Sb at 2.32 Å
O ×4; neighbours 1 Se at 1.66 Å, 1 Sb at 2.09 Å
O ×4; neighbours 1 Se at 1.62 Å, 1 Sb at 2.40 Å
O ×4; neighbours 1 Se at 1.65 Å, 1 Sb at 2.16 Å
O ×4; neighbours 1 Se at 1.63 Å, 1 Sb at 2.37 Å
O ×4; neighbours 1 Se at 1.61 Å
O ×4; neighbours 1 Se at 1.68 Å, 1 Sb at 2.05 Å
Volume 258.4 Å³ per formula unit, formation energy -356 kcal/mol